# Crystal structures (calculated, ±0.05 eV per atom)

BiWO5
Space group P2_1 (No. 4), 28 atoms in the conventional cell
Cell: a = 4.825 Å, b = 10.918 Å, c = 7.878 Å, β = 106.54 °
Bi ×2; neighbours 6 O at 2.02–2.23 Å
Bi ×2; neighbours 4 O at 2.09–2.87 Å
W ×2; neighbours 6 O at 1.69–2.36 Å
W ×2; neighbours 6 O at 1.71–2.29 Å
O ×2; neighbours 2 W at 2.00–2.22 Å, 1 Bi at 2.09 Å
O ×2; neighbours 2 W at 1.90–2.36 Å, 1 Bi at 2.23 Å
O ×2; neighbours 1 W at 1.69 Å
O ×2; neighbours 2 Bi at 2.02–2.09 Å
O ×2; neighbours 1 W at 1.87 Å, 1 Bi at 2.12 Å
O ×2; neighbours 1 W at 1.71 Å, 1 Bi at 2.87 Å
O ×2; neighbours 2 W at 1.88–2.29 Å, 1 Bi at 2.22 Å
O ×2; neighbours 2 Bi at 2.04–2.10 Å
O ×2; neighbours 2 W at 1.87–1.99 Å
O ×2; neighbours 1 W at 1.83 Å, 1 Bi at 2.08 Å
Volume 99.5 Å³ per formula unit, formation energy -11.13 eV per formula unit

---

K5Hg7
Space group Pbcm (No. 57), 48 atoms in the conventional cell
Cell: a = 9.894 Å, b = 19.048 Å, c = 8.171 Å
K ×4; neighbours 8 Hg at 3.42–3.69 Å, 6 K at 3.64–4.26 Å
K ×4; neighbours 10 Hg at 3.54–3.92 Å, 6 K at 3.81–4.82 Å
K ×4; neighbours 8 Hg at 3.45–3.80 Å, 8 K at 3.64–4.96 Å
K ×4; neighbours 12 Hg at 3.55–3.88 Å, 5 K at 3.96–4.96 Å
K ×4; neighbours 10 Hg at 3.45–3.63 Å, 5 K at 3.85–4.18 Å
Hg ×8; neighbours 3 Hg at 2.99–3.10 Å, 7 K at 3.45–3.92 Å
Hg ×8; neighbours 4 Hg at 2.95–3.15 Å, 6 K at 3.42–3.64 Å
Hg ×8; neighbours 3 Hg at 2.99–3.04 Å, 7 K at 3.53–3.88 Å
Hg ×4; neighbours 2 Hg at 3.15 Å, 8 K at 3.62–3.78 Å
Volume 385.0 Å³ per formula unit, formation energy -2.71 eV per formula unit

---

Na2BeH8Si4O14
Space group P2_12_12_1 (No. 19), 116 atoms in the conventional cell
Cell: a = 9.722 Å, b = 10.093 Å, c = 11.841 Å
Na ×4; neighbours 6 O at 2.30–2.54 Å
Na ×4; neighbours 6 O at 2.31–2.76 Å
Be ×4; neighbours 4 O at 1.62–1.65 Å
Si ×4; neighbours 4 O at 1.58–1.64 Å
Si ×4; neighbours 4 O at 1.59–1.64 Å
Si ×4; neighbours 4 O at 1.58–1.64 Å
Si ×4; neighbours 4 O at 1.59–1.64 Å
H ×4; neighbours 1 O at 0.98 Å
H ×4; neighbours 1 O at 0.97 Å
H ×4; neighbours 1 O at 0.98 Å
H ×4; neighbours 1 O at 0.97 Å
H ×4; neighbours 1 O at 0.97 Å
H ×4; neighbours 1 O at 0.97 Å
H ×4; neighbours 1 O at 0.98 Å
H ×4; neighbours 1 O at 0.97 Å
O ×4; neighbours 1 Si at 1.58 Å, 1 Be at 1.62 Å, 1 Na at 2.76 Å
O ×4; neighbours 2 Si at 1.61 Å
O ×4; neighbours 2 Si at 1.63 Å, 1 Na at 2.63 Å
O ×4; neighbours 2 Si at 1.63 Å, 1 Na at 2.51 Å
O ×4; neighbours 1 Si at 1.59 Å, 1 Be at 1.64 Å, 1 Na at 2.45 Å
O ×4; neighbours 2 Si at 1.62 Å
O ×4; neighbours 2 Si at 1.64 Å, 1 Na at 2.56 Å
O ×4; neighbours 1 Si at 1.58 Å, 1 Be at 1.65 Å, 1 Na at 2.30 Å
O ×4; neighbours 2 Si at 1.64 Å
O ×4; neighbours 1 Si at 1.59 Å, 1 Be at 1.64 Å
O ×4; neighbours 2 H at 0.97 Å, 2 Na at 2.31–2.34 Å
O ×4; neighbours 2 H at 0.97 Å, 2 Na at 2.38 Å
O ×4; neighbours 2 H at 0.97 Å, 1 Na at 2.54 Å
O ×4; neighbours 2 H at 0.97 Å, 1 Na at 2.31 Å
Volume 290.5 Å³ per formula unit, formation energy -64.98 eV per formula unit

---

MnZnCdTe3
Space group Imm2 (No. 44), 12 atoms in the conventional cell
Cell: a = 4.436 Å, b = 4.445 Å, c = 19.014 Å
Mn ×2; neighbours 4 Te at 2.73 Å
Zn ×2; neighbours 4 Te at 2.66 Å
Cd ×2; neighbours 4 Te at 2.79 Å
Te ×2; neighbours 2 Zn at 2.66 Å, 2 Mn at 2.74 Å
Te ×2; neighbours 2 Mn at 2.73 Å, 2 Cd at 2.79 Å
Te ×2; neighbours 2 Zn at 2.66 Å, 2 Cd at 2.79 Å
Volume 187.5 Å³ per formula unit, formation energy -3.39 eV per formula unit

* * *

# Crystal structures (±0.05 eV/atom)

### Pb2MoP3O11
Space group P2_1/c (No. 14), 68 atoms in the conventional cell
Cell: a = 6.530 Å, b = 7.015 Å, c = 19.899 Å, β = 99.44 °
Mo ×4 at 0.4495 0.6323 0.1224
P ×4 at 0.6829 0.4710 0.2729
P ×4 at 0.0686 0.3555 0.9111
P ×4 at 0.3156 0.8061 0.4547
Pb ×4 at 0.1708 0.4814 0.2716
Pb ×4 at 0.1747 0.1235 0.0756
O ×4 at 0.5080 0.0185 0.2806
O ×4 at 0.8255 0.1700 0.0891
O ×4 at 0.6054 0.2349 0.9738
O ×4 at 0.8135 0.8523 0.7963
O ×4 at 0.9763 0.8168 0.0486
O ×4 at 0.5921 0.0997 0.8361
O ×4 at 0.1784 0.6767 0.7529
O ×4 at 0.2242 0.1821 0.3630
O ×4 at 0.8199 0.4939 0.0342
O ×4 at 0.1316 0.5529 0.1260
O ×4 at 0.5046 0.3706 0.0800
Volume 224.8 Å³ per formula unit, formation energy -2.173 eV/atom

### CoGaH18C9PNCl2O3
Space group P2_1/m (No. 11), 72 atoms in the conventional cell
Cell: a = 7.311 Å, b = 11.071 Å, c = 10.206 Å, β = 101.98 °
Ga ×2 at 0.7021 0.7500 0.1938
Co ×2 at 0.2029 0.2500 0.5730
P ×2 at 0.8270 0.7500 0.6448
H ×4 at 0.6065 0.4391 0.8622
H ×2 at 0.2126 0.7500 0.9441
H ×2 at 0.6456 0.7500 0.8151
H ×4 at 0.1807 0.8599 0.1334
H ×4 at 0.5300 0.6701 0.6692
H ×4 at 0.3589 0.8571 0.2813
H ×4 at 0.0949 0.8804 0.7128
H ×4 at 0.5789 0.3307 0.0620
H ×4 at 0.8833 0.5379 0.6860
H ×4 at 0.0469 0.3772 0.1646
C ×2 at 0.9593 0.2500 0.5712
C ×4 at 0.9518 0.6208 0.7283
C ×4 at 0.6683 0.3589 0.8274
C ×4 at 0.7024 0.8966 0.4132
C ×2 at 0.6117 0.7500 0.7058
C ×2 at 0.3646 0.7500 0.9756
N ×2 at 0.5861 0.2500 0.8764
Cl ×4 at 0.7746 0.5928 0.0783
O ×2 at 0.7998 0.2500 0.5608
O ×4 at 0.6514 0.5047 0.4100
Volume 404.0 Å³ per formula unit, formation energy -0.423 eV/atom

### CeHf2F11
Space group Ibam (No. 72), 56 atoms in the conventional cell
Cell: a = 7.726 Å, b = 10.017 Å, c = 10.997 Å
Ce ×4 at 0.5000 0.5000 0.7500
Hf ×8 at 0.1325 0.6805 0.5000
F ×16 at 0.2631 0.5760 0.6280
F ×4 at 0.0000 0.5000 0.5000
F ×8 at 0.3691 0.7805 0.5000
F ×16 at 0.1017 0.8130 0.6364
Volume 212.8 Å³ per formula unit, formation energy -4.130 eV/atom

### Ho6Fe16O
Space group Im-3m (No. 229), 46 atoms in the conventional cell
Cell: a = 8.828 Å
Ho ×12 at 0.0000 0.0000 0.7296
Fe ×8 at 0.7500 0.2500 0.7500
Fe ×24 at 0.3380 0.3380 0.0000
O ×2 at 0.0000 0.0000 0.0000
Volume 344.0 Å³ per formula unit, formation energy -0.313 eV/atom
Same arrangement of atoms: Ag16Ca6N, Y6Fe16O, Dy6Fe16O